## AgH8C3S2ClO4 polymorphs (calculated, machine-learned potential, ±3 kcal/mol)

1) Pca2_1, 215.6 Å³ per formula unit, energy above the lowest 0.3 kcal/mol
   Ag: 3 S at 2.49–2.55 Å, 1 O at 2.47–2.62 Å
   H: 1 C at 1.08 Å
   C: 2 to 3 H at 1.08 Å, 1 to 2 S at 1.80 Å
   S: 2 C at 1.80 Å, 1 to 2 Ag at 2.49–2.55 Å
   Cl: 4 O at 1.43–1.46 Å
   O: 1 Cl at 1.43–1.46 Å, 0 to 1 Ag at 2.47–2.62 Å

2) P2_1/c, 212.6 Å³ per formula unit, energy above the lowest 0.0 kcal/mol
   Ag: 3 S at 2.49–2.65 Å, 1 O at 2.55–2.61 Å
   H: 1 C at 1.08 Å
   C: 2 to 3 H at 1.08 Å, 1 to 2 S at 1.80 Å
   S: 2 C at 1.80 Å, 1 to 2 Ag at 2.49–2.65 Å
   Cl: 4 O at 1.43–1.46 Å
   O: 1 Cl at 1.43–1.46 Å, 0 to 1 Ag at 2.55–2.61 Å